# Relaxed crystal structures (calculated, ±0.05 eV/atom)

LiFeH14P3O16
Space group P1 (No. 1), 70 atoms in the conventional cell
Cell: a = 7.422 Å, b = 8.841 Å, c = 10.836 Å, α = 71.63 °, β = 78.58 °, γ = 70.28 °
Li: neighbours 5 to 6 O at 1.96–2.38 Å
Fe: neighbours 6 O at 2.06–2.21 Å
P: neighbours 4 O at 1.48–1.61 Å
H: neighbours 1 O at 0.97–0.99 Å
O: neighbours 0 to 2 P at 1.48–1.61 Å, 0 to 1 Fe at 2.06–2.21 Å, 0 to 2 H at 0.97–0.99 Å, 0 to 2 Li at 1.96–2.38 Å
Volume 316.0 Å³ per formula unit, formation energy -1.632 eV/atom

LiFeH5P2O9
Space group P-1 (No. 2), 36 atoms in the conventional cell
Cell: a = 7.491 Å, b = 7.712 Å, c = 8.409 Å, α = 80.34 °, β = 67.07 °, γ = 61.17 °
Li ×2 at 0.1799 0.7562 0.6742; neighbours 4 O at 1.96–2.06 Å
Fe ×2 at 0.7574 0.7442 0.9663; neighbours 4 O at 1.93–2.04 Å
P ×2 at 0.3050 0.9143 0.2807; neighbours 4 O at 1.51–1.56 Å
P ×2 at 0.9607 0.6126 0.2652; neighbours 4 O at 1.51–1.61 Å
H ×2 at 0.7023 0.9003 0.5501; neighbours 1 O at 1.00 Å
H ×2 at 0.0849 0.7777 0.4157; neighbours 1 O at 1.04 Å
H ×2 at 0.5624 0.6447 0.7353; neighbours 1 O at 0.97 Å
H ×2 at 0.6887 0.5681 0.4638; neighbours 1 O at 0.98 Å
H ×2 at 0.4831 0.4951 0.7409; neighbours 1 O at 0.97 Å
O ×2 at 0.8636 0.9184 0.7852; neighbours 1 P at 1.52 Å, 1 Li at 1.96 Å, 1 Fe at 2.04 Å
O ×2 at 0.5908 0.0048 0.6412; neighbours 1 H at 1.00 Å, 1 P at 1.56 Å
O ×2 at 0.9217 0.7403 0.4051; neighbours 1 P at 1.51 Å
O ×2 at 0.9126 0.7274 0.1103; neighbours 1 P at 1.51 Å, 1 Fe at 1.93 Å
O ×2 at 0.4850 0.7580 0.1450; neighbours 1 P at 1.51 Å, 1 Fe at 1.97 Å
O ×2 at 0.1934 0.8129 0.4346; neighbours 1 H at 1.04 Å, 1 P at 1.56 Å, 1 Li at 1.96 Å
O ×2 at 0.8117 0.5636 0.7920; neighbours 1 P at 1.53 Å, 1 Fe at 1.98 Å
O ×2 at 0.4746 0.6207 0.6899; neighbours 2 H at 0.97 Å, 1 Li at 1.99 Å
O ×2 at 0.7954 0.5167 0.3485; neighbours 1 H at 0.98 Å, 1 P at 1.61 Å, 1 Li at 2.06 Å
Volume 195.9 Å³ per formula unit, formation energy -1.835 eV/atom

Li2Fe2H3P4O16
Space group P1 (No. 1), 27 atoms in the conventional cell
Cell: a = 4.876 Å, b = 7.215 Å, c = 7.936 Å, α = 88.58 °, β = 88.49 °, γ = 77.26 °
Li ×1 at 0.3611 0.1708 0.8487; neighbours 4 O at 1.88–2.02 Å
Li ×1 at 0.6280 0.8265 0.1514; neighbours 4 O at 1.89–2.06 Å
Fe ×1 at 0.4979 0.9988 0.5010; neighbours 6 O at 1.93–2.05 Å
Fe ×1 at 0.0025 0.5030 0.9974; neighbours 6 O at 1.82–2.02 Å
P ×1 at 0.1184 0.7382 0.3415; neighbours 4 O at 1.50–1.54 Å
P ×1 at 0.3811 0.7656 0.8517; neighbours 4 O at 1.50–1.59 Å
P ×1 at 0.6213 0.2464 0.1519; neighbours 4 O at 1.51–1.57 Å
P ×1 at 0.8779 0.2603 0.6584; neighbours 4 O at 1.51–1.54 Å
H ×1 at 0.3193 0.4376 0.3998; neighbours 1 O at 0.98 Å
H ×1 at 0.6650 0.5588 0.6007; neighbours 1 O at 0.98 Å
H ×1 at 0.9523 0.0224 0.0185; neighbours 1 O at 1.01 Å
O ×1 at 0.9582 0.3182 0.8327; neighbours 1 P at 1.54 Å, 1 Fe at 1.94 Å, 1 Li at 2.02 Å
O ×1 at 0.1355 0.1473 0.5699; neighbours 1 P at 1.51 Å, 1 Fe at 1.93 Å
O ×1 at 0.1635 0.6321 0.8366; neighbours 1 P at 1.59 Å, 1 Fe at 1.82 Å
O ×1 at 0.2286 0.5584 0.4508; neighbours 1 H at 0.98 Å, 1 P at 1.54 Å
O ×1 at 0.3857 0.3342 0.0338; neighbours 1 P at 1.52 Å, 1 Li at 1.93 Å, 1 Fe at 2.02 Å
O ×1 at 0.5136 0.2118 0.3273; neighbours 1 P at 1.51 Å, 1 Fe at 2.05 Å
O ×1 at 0.2441 0.9522 0.9290; neighbours 1 P at 1.50 Å, 1 Li at 1.88 Å
O ×1 at 0.3439 0.8550 0.3220; neighbours 1 P at 1.53 Å, 1 Li at 1.89 Å, 1 Fe at 2.03 Å
O ×1 at 0.6544 0.1417 0.6801; neighbours 1 P at 1.53 Å, 1 Li at 1.91 Å, 1 Fe at 2.03 Å
O ×1 at 0.7611 0.0482 0.0764; neighbours 1 H at 1.01 Å, 1 P at 1.57 Å, 1 Li at 1.93 Å
O ×1 at 0.4816 0.7848 0.6702; neighbours 1 P at 1.52 Å, 1 Fe at 2.03 Å
O ×1 at 0.6217 0.6646 0.9636; neighbours 1 P at 1.53 Å, 1 Li at 1.92 Å, 1 Fe at 1.98 Å
O ×1 at 0.7626 0.4394 0.5493; neighbours 1 H at 0.98 Å, 1 P at 1.54 Å
O ×1 at 0.8444 0.3671 0.1623; neighbours 1 P at 1.54 Å, 1 Fe at 1.87 Å
O ×1 at 0.8599 0.8528 0.4274; neighbours 1 P at 1.50 Å, 1 Fe at 1.93 Å
O ×1 at 0.0423 0.6819 0.1656; neighbours 1 P at 1.54 Å, 1 Fe at 1.92 Å, 1 Li at 2.06 Å
Volume 272.1 Å³ per formula unit, formation energy -2.076 eV/atom

LiFeHPO5
Space group P-1 (No. 2), 18 atoms in the conventional cell
Cell: a = 5.084 Å, b = 5.326 Å, c = 7.256 Å, α = 106.32 °, β = 109.28 °, γ = 97.96 °
Li ×2 at 0.2533 0.6077 0.1756; neighbours 5 O at 1.97–2.11 Å
Fe ×1 at 0.0000 0.0000 0.5000; neighbours 6 O at 1.99–2.01 Å
Fe ×1 at 0.0000 0.0000 0.0000; neighbours 6 O at 1.94–2.04 Å
P ×2 at 0.3239 0.6360 0.7702; neighbours 4 O at 1.53–1.54 Å
H ×2 at 0.3582 0.0683 0.3461; neighbours 1 O at 0.98 Å
O ×2 at 0.1129 0.6551 0.8821; neighbours 1 P at 1.54 Å, 2 Li at 2.01–2.11 Å, 1 Fe at 2.04 Å
O ×2 at 0.1607 0.9544 0.2778; neighbours 1 H at 0.98 Å, 1 Li at 1.97 Å, 2 Fe at 2.01 Å
O ×2 at 0.2661 0.7858 0.6158; neighbours 1 P at 1.53 Å, 1 Fe at 2.01 Å
O ×2 at 0.3140 0.3394 0.6652; neighbours 1 P at 1.53 Å, 1 Fe at 1.99 Å, 1 Li at 2.05 Å
O ×2 at 0.6334 0.7564 0.9344; neighbours 1 P at 1.54 Å, 1 Fe at 1.94 Å, 1 Li at 2.11 Å
Volume 86.0 Å³ per formula unit, formation energy -2.165 eV/atom

LiFeVH2P2O10
Space group P1 (No. 1), 51 atoms in the conventional cell
Cell: a = 6.859 Å, b = 7.311 Å, c = 10.826 Å, α = 80.68 °, β = 71.79 °, γ = 89.64 °
Li ×1 at 0.7498 0.6893 0.1582; neighbours 5 O at 1.93–2.28 Å
Li ×1 at 0.9218 0.6462 0.5053; neighbours 5 O at 1.94–2.26 Å
Li ×1 at 0.2541 0.3166 0.8389; neighbours 5 O at 1.94–2.22 Å
V ×1 at 0.8353 0.6713 0.8308; neighbours 6 O at 1.83–1.97 Å
V ×1 at 0.1742 0.3368 0.1672; neighbours 6 O at 1.83–2.02 Å
V ×1 at 0.5043 0.9969 0.4994; neighbours 6 O at 1.89–1.94 Å
Fe ×1 at 0.3368 0.6703 0.3312; neighbours 6 O at 1.94–2.04 Å
Fe ×1 at 0.6741 0.3236 0.6614; neighbours 6 O at 1.92–2.10 Å
Fe ×1 at 0.0031 0.0041 0.0002; neighbours 6 O at 1.95–2.06 Å
P ×1 at 0.9469 0.9287 0.3040; neighbours 4 O at 1.52–1.55 Å
P ×1 at 0.3905 0.7475 0.0264; neighbours 4 O at 1.51–1.55 Å
P ×1 at 0.7258 0.4052 0.3585; neighbours 4 O at 1.52–1.55 Å
P ×1 at 0.2805 0.5908 0.6375; neighbours 4 O at 1.52–1.54 Å
P ×1 at 0.6135 0.2586 0.9666; neighbours 4 O at 1.50–1.56 Å
P ×1 at 0.0636 0.0779 0.6943; neighbours 4 O at 1.50–1.56 Å
H ×1 at 0.9614 0.3339 0.0198; neighbours 1 O at 0.97 Å
H ×1 at 0.4661 0.0078 0.2809; neighbours 1 O at 0.97 Å
H ×1 at 0.6293 0.6605 0.6867; neighbours 1 O at 0.98 Å
H ×1 at 0.2233 0.3212 0.3810; neighbours 1 O at 0.97 Å
H ×1 at 0.5391 0.9927 0.7206; neighbours 1 O at 0.97 Å
H ×1 at 0.0443 0.6720 0.9771; neighbours 1 O at 0.98 Å
O ×1 at 0.8598 0.9218 0.1912; neighbours 1 P at 1.53 Å, 1 Fe at 1.98 Å, 1 Li at 1.99 Å
O ×1 at 0.7716 0.9023 0.4376; neighbours 1 P at 1.55 Å, 1 V at 1.91 Å, 1 Li at 2.26 Å
O ×1 at 0.9002 0.4290 0.2250; neighbours 1 P at 1.55 Å, 1 V at 1.94 Å, 1 Li at 2.28 Å
O ×1 at 0.9367 0.8907 0.7220; neighbours 1 P at 1.56 Å, 1 V at 1.83 Å
O ×1 at 0.4815 0.7333 0.1395; neighbours 1 P at 1.53 Å, 1 Li at 1.93 Å, 1 Fe at 1.98 Å
O ×1 at 0.2629 0.9158 0.0193; neighbours 1 P at 1.51 Å, 1 Fe at 1.95 Å
O ×1 at 0.8111 0.4130 0.4721; neighbours 1 P at 1.53 Å, 1 Fe at 1.97 Å, 1 Li at 2.00 Å
O ×1 at 0.4302 0.9146 0.3599; neighbours 1 H at 0.97 Å, 1 V at 1.92 Å, 1 Fe at 2.00 Å
O ×1 at 0.5956 0.5712 0.3432; neighbours 1 P at 1.52 Å, 1 Fe at 1.95 Å, 1 Li at 2.00 Å
O ×1 at 0.2524 0.5713 0.0460; neighbours 1 P at 1.55 Å, 1 V at 1.95 Å
O ×1 at 0.9270 0.7461 0.9717; neighbours 1 H at 0.98 Å, 1 V at 1.97 Å, 1 Li at 1.98 Å, 1 Fe at 2.06 Å
O ×1 at 0.4289 0.2496 0.0958; neighbours 1 P at 1.56 Å, 1 V at 1.83 Å
O ×1 at 0.7467 0.5873 0.6929; neighbours 1 H at 0.98 Å, 1 V at 1.96 Å, 1 Li at 1.99 Å, 1 Fe at 2.10 Å
O ×1 at 0.9298 0.2389 0.6809; neighbours 1 P at 1.50 Å, 1 Fe at 1.92 Å
O ×1 at 0.6008 0.2233 0.3801; neighbours 1 P at 1.53 Å, 1 V at 1.91 Å
O ×1 at 0.4182 0.7651 0.6212; neighbours 1 P at 1.54 Å, 1 V at 1.94 Å
O ×1 at 0.0758 0.7614 0.3193; neighbours 1 P at 1.52 Å, 1 Fe at 1.94 Å, 1 Li at 2.00 Å
O ×1 at 0.2415 0.4190 0.3056; neighbours 1 H at 0.97 Å, 1 V at 1.88 Å, 1 Fe at 2.04 Å
O ×1 at 0.5657 0.7586 0.8942; neighbours 1 P at 1.54 Å, 1 V at 1.91 Å
O ×1 at 0.0768 0.2583 0.0249; neighbours 1 H at 0.97 Å, 1 Li at 1.98 Å, 1 Fe at 2.01 Å, 1 V at 2.02 Å
O ×1 at 0.7458 0.4381 0.9486; neighbours 1 P at 1.55 Å, 1 V at 1.93 Å
O ×1 at 0.4072 0.4210 0.6483; neighbours 1 P at 1.52 Å, 1 Fe at 2.00 Å, 1 Li at 2.02 Å
O ×1 at 0.5818 0.0796 0.6382; neighbours 1 H at 0.97 Å, 1 V at 1.93 Å, 1 Fe at 1.98 Å
O ×1 at 0.1923 0.6050 0.5237; neighbours 1 P at 1.52 Å, 1 Li at 1.94 Å, 1 Fe at 1.99 Å
O ×1 at 0.7400 0.0924 0.9811; neighbours 1 P at 1.50 Å, 1 Fe at 1.97 Å
O ×1 at 0.5247 0.2667 0.8536; neighbours 1 P at 1.52 Å, 1 Li at 1.94 Å, 1 Fe at 1.99 Å
O ×1 at 0.0713 0.1098 0.2854; neighbours 1 P at 1.53 Å, 1 V at 1.91 Å
O ×1 at 0.1063 0.5669 0.7704; neighbours 1 P at 1.54 Å, 1 V at 1.96 Å, 1 Li at 2.22 Å
O ×1 at 0.2380 0.0835 0.5634; neighbours 1 P at 1.54 Å, 1 V at 1.89 Å
O ×1 at 0.1488 0.0826 0.8078; neighbours 1 P at 1.52 Å, 1 Li at 1.98 Å, 1 Fe at 2.00 Å
Volume 169.4 Å³ per formula unit, formation energy -2.194 eV/atom

LiFeVH2P2O10
Space group P1 (No. 1), 51 atoms in the conventional cell
Cell: a = 5.156 Å, b = 7.264 Å, c = 14.264 Å, α = 92.00 °, β = 95.20 °, γ = 106.25 °
Li ×1 at 0.2591 0.0346 0.1862; neighbours 5 O at 1.95–2.29 Å
Li ×1 at 0.4050 0.6321 0.4769; neighbours 5 O at 1.95–2.28 Å
Li ×1 at 0.7486 0.9528 0.8122; neighbours 5 O at 1.93–2.41 Å
V ×1 at 0.6571 0.6605 0.1656; neighbours 6 O at 1.85–2.02 Å
V ×1 at 0.0058 0.0032 0.4982; neighbours 6 O at 1.86–2.02 Å
V ×1 at 0.3406 0.3360 0.8317; neighbours 6 O at 1.86–2.02 Å
Fe ×1 at 0.0001 0.9987 0.9992; neighbours 6 O at 1.94–2.03 Å
Fe ×1 at 0.3319 0.3321 0.3321; neighbours 6 O at 1.96–2.03 Å
Fe ×1 at 0.6647 0.6574 0.6636; neighbours 6 O at 1.91–2.04 Å
P ×1 at 0.6071 0.2718 0.0426; neighbours 4 O at 1.51–1.56 Å
P ×1 at 0.7412 0.0564 0.2889; neighbours 4 O at 1.52–1.55 Å
P ×1 at 0.9223 0.6074 0.3755; neighbours 4 O at 1.52–1.55 Å
P ×1 at 0.0649 0.3906 0.6220; neighbours 4 O at 1.51–1.56 Å
P ×1 at 0.2623 0.9391 0.7087; neighbours 4 O at 1.52–1.55 Å
P ×1 at 0.3920 0.7248 0.9554; neighbours 4 O at 1.51–1.56 Å
H ×1 at 0.0928 0.7470 0.0974; neighbours 1 O at 0.98 Å
H ×1 at 0.1926 0.4645 0.1785; neighbours 1 O at 0.97 Å
H ×1 at 0.4698 0.1989 0.4858; neighbours 1 O at 0.97 Å
H ×1 at 0.5713 0.9159 0.5683; neighbours 1 O at 0.97 Å
H ×1 at 0.8083 0.5244 0.8164; neighbours 1 O at 0.97 Å
H ×1 at 0.9025 0.2470 0.8994; neighbours 1 O at 0.97 Å
O ×1 at 0.7817 0.1381 0.0581; neighbours 1 P at 1.51 Å, 1 Fe at 1.94 Å
O ×1 at 0.3247 0.1835 0.0721; neighbours 1 P at 1.52 Å, 1 Li at 1.99 Å, 1 Fe at 2.00 Å
O ×1 at 0.3984 0.6701 0.0593; neighbours 1 P at 1.55 Å, 1 V at 1.94 Å
O ×1 at 0.7463 0.4600 0.1056; neighbours 1 P at 1.56 Å, 1 V at 1.85 Å
O ×1 at 0.0285 0.1382 0.2616; neighbours 1 P at 1.53 Å, 1 Li at 1.95 Å, 1 Fe at 1.96 Å
O ×1 at 0.9791 0.8302 0.1099; neighbours 1 H at 0.98 Å, 1 Li at 1.97 Å, 1 V at 2.02 Å, 1 Fe at 2.02 Å
O ×1 at 0.3627 0.4934 0.2187; neighbours 1 H at 0.97 Å, 1 V at 1.90 Å, 1 Fe at 2.02 Å
O ×1 at 0.5724 0.1970 0.2768; neighbours 1 P at 1.52 Å, 1 Fe at 1.98 Å, 1 Li at 2.03 Å
O ×1 at 0.7519 0.9952 0.3906; neighbours 1 P at 1.53 Å, 1 V at 1.91 Å
O ×1 at 0.5885 0.8833 0.2196; neighbours 1 P at 1.55 Å, 1 V at 1.90 Å, 1 Li at 2.29 Å
O ×1 at 0.9111 0.6692 0.2741; neighbours 1 P at 1.53 Å, 1 V at 1.92 Å
O ×1 at 0.0922 0.4676 0.3876; neighbours 1 P at 1.52 Å, 1 Fe at 1.98 Å, 1 Li at 2.02 Å
O ×1 at 0.3000 0.1699 0.4454; neighbours 1 H at 0.97 Å, 1 V at 1.89 Å, 1 Fe at 2.03 Å
O ×1 at 0.6356 0.5252 0.4033; neighbours 1 P at 1.53 Å, 1 Li at 1.95 Å, 1 Fe at 1.96 Å
O ×1 at 0.0747 0.7805 0.4453; neighbours 1 P at 1.55 Å, 1 V at 1.90 Å, 1 Li at 2.28 Å
O ×1 at 0.9176 0.2044 0.5590; neighbours 1 P at 1.56 Å, 1 V at 1.86 Å
O ×1 at 0.3452 0.4788 0.5899; neighbours 1 P at 1.53 Å, 1 Fe at 1.97 Å, 1 Li at 1.99 Å
O ×1 at 0.6839 0.8326 0.5546; neighbours 1 H at 0.97 Å, 1 Li at 1.96 Å, 1 V at 2.02 Å, 1 Fe at 2.04 Å
O ×1 at 0.8950 0.5280 0.6088; neighbours 1 P at 1.51 Å, 1 Fe at 1.91 Å
O ×1 at 0.0889 0.3355 0.7244; neighbours 1 P at 1.53 Å, 1 V at 1.91 Å
O ×1 at 0.4070 0.1154 0.7774; neighbours 1 P at 1.55 Å, 1 V at 1.89 Å, 1 Li at 2.41 Å
O ×1 at 0.2667 0.9978 0.6058; neighbours 1 P at 1.54 Å, 1 V at 1.96 Å
O ×1 at 0.4346 0.8015 0.7235; neighbours 1 P at 1.52 Å, 1 Li at 1.99 Å, 1 Fe at 2.01 Å
O ×1 at 0.6347 0.5028 0.7789; neighbours 1 H at 0.97 Å, 1 V at 1.89 Å, 1 Fe at 2.02 Å
O ×1 at 0.0189 0.1653 0.8876; neighbours 1 H at 0.97 Å, 1 Li at 1.97 Å, 1 V at 2.02 Å, 1 Fe at 2.03 Å
O ×1 at 0.9737 0.8571 0.7335; neighbours 1 P at 1.52 Å, 1 Li at 1.93 Å, 1 Fe at 1.99 Å
O ×1 at 0.2517 0.5371 0.8928; neighbours 1 P at 1.56 Å, 1 V at 1.86 Å
O ×1 at 0.5988 0.3264 0.9390; neighbours 1 P at 1.54 Å, 1 V at 1.95 Å
O ×1 at 0.6759 0.8122 0.9271; neighbours 1 P at 1.52 Å, 1 Li at 1.97 Å, 1 Fe at 2.00 Å
O ×1 at 0.2202 0.8606 0.9402; neighbours 1 P at 1.51 Å, 1 Fe at 1.94 Å
Volume 169.9 Å³ per formula unit, formation energy -2.193 eV/atom